Relaxed crystal structures (computed, ±0.05 eV/atom)

C4TeCl2F6
Space group C2/c (No. 15), 52 atoms in the conventional cell
Cell: a = 9.503 Å, b = 10.737 Å, c = 8.917 Å, β = 106.97 °
Te ×4 at 0.5000 0.9286 0.7500; neighbours 2 C at 2.10 Å, 2 Cl at 2.48 Å
C ×8 at 0.2295 0.8031 0.7950; neighbours 2 F at 1.30 Å, 1 C at 1.33 Å
C ×8 at 0.6269 0.7911 0.6834; neighbours 1 C at 1.33 Å, 1 F at 1.33 Å, 1 Te at 2.10 Å
Cl ×8 at 0.3330 0.9114 0.4784; neighbours 1 Te at 2.48 Å
F ×8 at 0.1515 0.8973 0.7249; neighbours 1 C at 1.30 Å
F ×8 at 0.4434 0.3093 0.3889; neighbours 1 C at 1.33 Å
F ×8 at 0.3491 0.7795 0.1574; neighbours 1 C at 1.31 Å
Volume 217.5 Å³ per formula unit, formation energy -0.841 eV/atom

---

H18N4Te2O11
Space group C2/c (No. 15), 140 atoms in the conventional cell
Cell: a = 11.528 Å, b = 6.939 Å, c = 16.104 Å, β = 101.20 °
Te ×8 at 0.9720 0.9828 0.1468; neighbours 6 O at 1.84–2.04 Å
H ×8 at 0.4578 0.3163 0.0095; neighbours 1 O at 1.00 Å
H ×8 at 0.5978 0.0570 0.1906; neighbours 1 N at 1.02 Å
H ×8 at 0.7026 0.9088 0.2404; neighbours 1 N at 1.02 Å
H ×8 at 0.6159 0.8328 0.1503; neighbours 1 N at 1.04 Å
H ×8 at 0.7184 0.0113 0.1510; neighbours 1 N at 1.04 Å
H ×8 at 0.6906 0.1544 0.9137; neighbours 1 N at 1.04 Å
H ×8 at 0.7559 0.0404 0.0024; neighbours 1 N at 1.04 Å
H ×8 at 0.6526 0.9213 0.9311; neighbours 1 N at 1.03 Å
H ×8 at 0.7886 0.9700 0.9117; neighbours 1 N at 1.03 Å
N ×8 at 0.6564 0.9521 0.1829; neighbours 4 H at 1.02–1.04 Å
N ×8 at 0.7199 0.0208 0.9385; neighbours 4 H at 1.03 Å
O ×8 at 0.6228 0.3521 0.2088; neighbours 1 O at 1.46 Å, 1 Te at 2.04 Å
O ×8 at 0.3919 0.2841 0.2081; neighbours 1 O at 1.46 Å, 1 Te at 2.02 Å
O ×4 at 0.5000 0.6371 0.2500; neighbours 2 Te at 1.95 Å
O ×8 at 0.8294 0.0991 0.1036; neighbours 1 Te at 1.84 Å
O ×8 at 0.4580 0.2694 0.0681; neighbours 1 H at 1.00 Å, 1 Te at 1.94 Å
O ×8 at 0.5684 0.6289 0.0931; neighbours 1 Te at 1.84 Å
Volume 315.9 Å³ per formula unit, formation energy -0.669 eV/atom

---

NiP4
Space group P2_1/c (No. 14), 30 atoms in the conventional cell
Cell: a = 4.776 Å, b = 13.992 Å, c = 6.973 Å, β = 101.96 °
Ni ×2 at 0.5000 0.5000 0.5000; neighbours 6 P at 2.29–2.34 Å
Ni ×4 at 0.3542 0.6700 0.1217; neighbours 6 P at 2.25–2.42 Å
P ×4 at 0.4265 0.2718 0.1235; neighbours 2 P at 2.23–2.25 Å, 2 Ni at 2.33–2.35 Å
P ×4 at 0.2895 0.0505 0.2484; neighbours 2 P at 2.18 Å, 2 Ni at 2.29–2.42 Å
P ×4 at 0.2510 0.3840 0.2916; neighbours 3 P at 2.23–2.25 Å, 1 Ni at 2.33 Å
P ×4 at 0.1380 0.6072 0.3645; neighbours 2 P at 2.18 Å, 2 Ni at 2.33 Å
P ×4 at 0.1187 0.9454 0.4269; neighbours 3 P at 2.19–2.27 Å, 1 Ni at 2.25 Å
P ×4 at 0.9918 0.7845 0.0486; neighbours 3 P at 2.19–2.25 Å, 1 Ni at 2.34 Å
Volume 76.0 Å³ per formula unit, formation energy -0.196 eV/atom

---

SbP2O7
Space group P2_1/c (No. 14), 80 atoms in the conventional cell
Cell: a = 8.043 Å, b = 15.714 Å, c = 8.213 Å, β = 90.04 °
Sb ×4 at 0.6503 0.8676 0.4611; neighbours 6 O at 1.91–1.96 Å
Sb ×4 at 0.8729 0.3712 0.5134; neighbours 4 O at 2.06–2.30 Å
P ×4 at 0.5327 0.6702 0.5851; neighbours 4 O at 1.49–1.57 Å
P ×4 at 0.0409 0.6702 0.8855; neighbours 4 O at 1.50–1.58 Å
P ×4 at 0.7514 0.5903 0.3464; neighbours 4 O at 1.48–1.62 Å
P ×4 at 0.7185 0.4270 0.9333; neighbours 4 O at 1.47–1.59 Å
O ×4 at 0.5712 0.4157 0.0527; neighbours 1 P at 1.55 Å, 1 Sb at 1.94 Å
O ×4 at 0.7206 0.3704 0.7911; neighbours 1 P at 1.47 Å
O ×4 at 0.8742 0.4142 0.0502; neighbours 2 P at 1.58 Å
O ×4 at 0.8756 0.6729 0.9792; neighbours 1 P at 1.54 Å, 1 Sb at 1.93 Å
O ×4 at 0.7345 0.5221 0.8884; neighbours 1 P at 1.54 Å, 1 Sb at 1.96 Å
O ×4 at 0.8697 0.6620 0.3811; neighbours 1 P at 1.50 Å, 1 Sb at 2.30 Å
O ×4 at 0.9866 0.3388 0.2948; neighbours 1 P at 1.50 Å, 1 Sb at 2.08 Å
O ×4 at 0.6449 0.6674 0.7356; neighbours 1 P at 1.53 Å, 1 Sb at 1.93 Å
O ×4 at 0.6464 0.3453 0.3798; neighbours 1 P at 1.49 Å, 1 Sb at 2.16 Å
O ×4 at 0.8499 0.2429 0.5616; neighbours 1 P at 1.51 Å, 1 Sb at 2.06 Å
O ×4 at 0.6502 0.6050 0.1874; neighbours 1 P at 1.56 Å, 1 Sb at 1.91 Å
O ×4 at 0.5975 0.5965 0.4731; neighbours 2 P at 1.57–1.62 Å
O ×4 at 0.8233 0.5041 0.3566; neighbours 1 P at 1.48 Å
O ×4 at 0.5599 0.7547 0.4990; neighbours 1 P at 1.52 Å, 1 Sb at 1.94 Å
Volume 129.8 Å³ per formula unit, formation energy -2.164 eV/atom

---

CaPb2Bi2V2O10
Space group P1 (No. 1), 17 atoms in the conventional cell
Cell: a = 5.751 Å, b = 7.010 Å, c = 7.660 Å, α = 69.92 °, β = 89.12 °, γ = 77.45 °
Ca ×1 at 0.8595 0.2026 0.5745; neighbours 5 O at 2.27–2.44 Å
V ×1 at 0.8325 0.7140 0.5218; neighbours 4 O at 1.76–1.81 Å
V ×1 at 0.3900 0.0800 0.4194; neighbours 5 O at 1.65–2.01 Å
Bi ×1 at 0.3464 0.5863 0.2994; neighbours 7 O at 2.16–2.73 Å
Bi ×1 at 0.3428 0.6493 0.7928; neighbours 5 O at 2.06–2.77 Å
Pb ×1 at 0.7728 0.9184 0.0175; neighbours 4 O at 2.14–2.86 Å
Pb ×1 at 0.9037 0.3755 0.0981; neighbours 4 O at 2.20–2.63 Å
O ×1 at 0.0982 0.6609 0.0099; neighbours 2 Bi at 2.17–2.49 Å, 2 Pb at 2.32–2.39 Å
O ×1 at 0.6106 0.6568 0.0863; neighbours 2 Pb at 2.14–2.28 Å, 2 Bi at 2.22–2.77 Å
O ×1 at 0.5777 0.2855 0.3390; neighbours 1 V at 1.91 Å, 1 Bi at 2.16 Å, 1 Ca at 2.28 Å, 1 Pb at 2.63 Å
O ×1 at 0.6419 0.5370 0.5516; neighbours 1 V at 1.78 Å, 1 Ca at 2.35 Å, 2 Bi at 2.47–2.70 Å
O ×1 at 0.1156 0.3195 0.3546; neighbours 1 V at 1.96 Å, 1 Pb at 2.20 Å, 1 Ca at 2.28 Å, 1 Bi at 2.44 Å
O ×1 at 0.6692 0.9153 0.6028; neighbours 2 V at 1.81–2.01 Å, 1 Ca at 2.44 Å
O ×1 at 0.2028 0.9536 0.6256; neighbours 1 V at 1.96 Å, 1 Bi at 2.06 Å, 1 Ca at 2.27 Å
O ×1 at 0.9233 0.8378 0.2993; neighbours 1 V at 1.76 Å, 1 Pb at 2.18 Å, 1 Bi at 2.68 Å
O ×1 at 0.3965 0.9784 0.2542; neighbours 1 V at 1.65 Å, 1 Bi at 2.73 Å, 1 Pb at 2.86 Å
O ×1 at 0.1023 0.5433 0.6531; neighbours 1 V at 1.81 Å, 1 Bi at 2.16 Å
Volume 282.5 Å³ per formula unit, formation energy -1.867 eV/atom

---

SnGeN2
Space group Ima2 (No. 46), 16 atoms in the conventional cell
Cell: a = 5.622 Å, b = 7.690 Å, c = 5.058 Å
Sn ×4 at 0.7500 0.1193 0.6987; neighbours 5 N at 2.24–2.98 Å
Ge ×4 at 0.7500 0.6318 0.7525; neighbours 4 N at 1.82–1.90 Å
N ×4 at 0.7500 0.6447 0.3930; neighbours 2 Ge at 1.82–1.86 Å, 3 Sn at 2.26–2.98 Å
N ×4 at 0.5000 0.0000 0.4058; neighbours 2 Ge at 1.90 Å, 2 Sn at 2.24 Å
Volume 54.7 Å³ per formula unit, formation energy 0.038 eV/atom